Relaxed crystal structures (calculated, machine-learned potential, ±1.2 kcal/mol per atom)

NaTmS2
Space group R-3m (No. 166), 12 atoms in the conventional cell
Cell: a = 3.915 Å, c = 19.686 Å
Na ×3 at 0.6667 0.3333 0.8333; neighbours 6 S at 2.89 Å
Tm ×3 at 0.0000 0.0000 0.0000; neighbours 6 S at 2.70 Å
S ×6 at 0.0000 0.0000 0.7421; neighbours 3 Tm at 2.70 Å, 3 Na at 2.89 Å
Volume 87.1 Å³ per formula unit, formation energy -197 kcal/mol

BaSr4U3O14
Space group Cmce (No. 64), 88 atoms in the conventional cell
Cell: a = 11.329 Å, b = 11.333 Å, c = 10.950 Å
Ba ×4 at 0.5000 0.5000 0.5000; neighbours 8 O at 2.79–2.87 Å
Sr ×8 at 0.2500 0.4783 0.2500; neighbours 8 O at 2.48–3.15 Å
Sr ×8 at 0.0000 0.7516 0.2233; neighbours 7 O at 2.45–2.61 Å
U ×4 at 0.0000 0.5000 0.5000; neighbours 6 O at 1.93–2.14 Å
U ×8 at 0.2500 0.2500 0.5000; neighbours 6 O at 2.03–2.19 Å
O ×16 at 0.1700 0.6367 0.1175; neighbours 1 U at 2.03 Å, 2 Sr at 2.48–2.60 Å, 1 Ba at 2.79 Å
O ×16 at 0.6270 0.3800 0.0753; neighbours 2 U at 2.14–2.19 Å, 2 Sr at 2.61 Å
O ×8 at 0.0000 0.5658 0.3375; neighbours 1 U at 1.93 Å, 3 Sr at 2.45–3.15 Å
O ×16 at 0.1402 0.6743 0.8761; neighbours 1 U at 2.03 Å, 2 Sr at 2.45–2.54 Å, 1 Ba at 2.87 Å
Volume 351.5 Å³ per formula unit, formation energy -1757 kcal/mol

SrCoYO4
Space group I4mm (No. 107), 14 atoms in the conventional cell
Cell: a = 3.712 Å, c = 11.886 Å
Sr ×2 at 0.0000 0.0000 0.3569; neighbours 9 O at 2.36–2.65 Å
Y ×2 at 0.5000 0.5000 0.1366; neighbours 9 O at 2.26–2.64 Å
Co ×2 at 0.5000 0.5000 0.4952; neighbours 6 O at 1.87–2.00 Å
O ×2 at 0.0000 0.0000 0.1587; neighbours 1 Co at 1.94 Å, 1 Sr at 2.36 Å, 4 Y at 2.64 Å
O ×2 at 0.5000 0.5000 0.3266; neighbours 1 Co at 2.00 Å, 1 Y at 2.26 Å, 4 Sr at 2.65 Å
O ×4 at 0.5000 0.0000 0.0130; neighbours 2 Co at 1.87 Å, 2 Y at 2.37 Å, 2 Sr at 2.62 Å
Volume 81.9 Å³ per formula unit, formation energy -447 kcal/mol

Tl4Si5O12
Space group C2/c (No. 15), 84 atoms in the conventional cell
Cell: a = 9.185 Å, b = 11.599 Å, c = 12.971 Å, β = 94.23 °
Tl ×8 at 0.3965 0.4733 0.1238; neighbours 3 O at 2.44–2.68 Å
Tl ×8 at 0.1674 0.2002 0.1322; neighbours 3 O at 2.52–2.63 Å
Si ×8 at 0.0535 0.6966 0.0809; neighbours 4 O at 1.60–1.63 Å
Si ×8 at 0.2268 0.6103 0.8948; neighbours 4 O at 1.59–1.63 Å
Si ×4 at 0.0000 0.5077 0.2500; neighbours 4 O at 1.60 Å
O ×8 at 0.0437 0.5846 0.1545; neighbours 2 Si at 1.60–1.62 Å
O ×8 at 0.8620 0.4280 0.2136; neighbours 2 Si at 1.61–1.63 Å
O ×8 at 0.9033 0.7653 0.0630; neighbours 1 Si at 1.60 Å, 3 Tl at 2.52–2.60 Å
O ×8 at 0.1043 0.6509 0.9710; neighbours 2 Si at 1.62 Å
O ×8 at 0.1830 0.7756 0.1369; neighbours 2 Si at 1.63 Å
O ×8 at 0.3332 0.5117 0.9409; neighbours 1 Si at 1.59 Å, 3 Tl at 2.44–2.68 Å
Volume 344.5 Å³ per formula unit, formation energy -1205 kcal/mol

LiSr2Si3
Space group Fddd (No. 70), 96 atoms in the conventional cell, origin choice 2
Cell: a = 8.484 Å, b = 14.738 Å, c = 18.033 Å
Sr ×16 at 0.3750 0.3750 0.9991; neighbours 8 Si at 3.32–3.39 Å, 4 Li at 3.33 Å, 8 Sr at 4.24–4.53 Å
Sr ×16 at 0.8750 0.3750 0.9994; neighbours 10 Si at 3.23–3.41 Å, 2 Li at 3.34 Å, 8 Sr at 4.24–4.53 Å
Li ×16 at 0.6250 0.4580 0.1250; neighbours 3 Si at 2.53 Å, 6 Sr at 3.33 Å
Si ×32 at 0.8837 0.5444 0.1278; neighbours 2 Si at 2.37 Å, 1 Li at 2.54 Å, 6 Sr at 3.23–3.41 Å
Si ×16 at 0.1250 0.7866 0.1250; neighbours 2 Si at 2.37 Å, 1 Li at 2.53 Å, 6 Sr at 3.27–3.37 Å
Volume 140.9 Å³ per formula unit, formation energy -65 kcal/mol

LiV2P5O16
Space group Pc (No. 7), 48 atoms in the conventional cell
Cell: a = 4.968 Å, b = 6.634 Å, c = 18.508 Å, β = 90.51 °
Li ×2 at 0.2733 0.6324 0.4704; neighbours 5 O at 2.08–2.42 Å
V ×2 at 0.2663 0.1849 0.4087; neighbours 6 O at 1.94–2.07 Å
V ×2 at 0.7440 0.1794 0.0917; neighbours 6 O at 1.91–2.06 Å
P ×2 at 0.7452 0.4776 0.3673; neighbours 4 O at 1.49–1.58 Å
P ×2 at 0.2582 0.4647 0.1322; neighbours 4 O at 1.49–1.58 Å
P ×2 at 0.7754 0.1248 0.9209; neighbours 4 O at 1.50–1.61 Å
P ×2 at 0.9909 0.7477 0.7507; neighbours 4 O at 1.48–1.59 Å
P ×2 at 0.2233 0.1321 0.5773; neighbours 4 O at 1.50–1.61 Å
O ×2 at 0.1427 0.8569 0.8080; neighbours 1 P at 1.49 Å, 1 V at 1.98 Å
O ×2 at 0.9374 0.0602 0.5671; neighbours 1 P at 1.51 Å, 1 V at 1.91 Å
O ×2 at 0.7811 0.4015 0.2871; neighbours 2 P at 1.58 Å
O ×2 at 0.9602 0.6042 0.9158; neighbours 1 P at 1.49 Å, 1 V at 2.07 Å, 1 Li at 2.42 Å
O ×2 at 0.6104 0.0481 0.3922; neighbours 1 P at 1.50 Å, 1 V at 1.96 Å
O ×2 at 0.1923 0.4031 0.2127; neighbours 2 P at 1.58 Å
O ×2 at 0.0731 0.6357 0.5784; neighbours 1 P at 1.51 Å, 1 V at 2.06 Å, 1 Li at 2.24 Å
O ×2 at 0.7768 0.7109 0.3565; neighbours 2 P at 1.57–1.61 Å
O ×2 at 0.2037 0.6958 0.1383; neighbours 2 P at 1.56–1.61 Å
O ×2 at 0.8452 0.1324 0.1958; neighbours 1 P at 1.48 Å, 1 V at 2.01 Å
O ×2 at 0.4589 0.4460 0.3890; neighbours 1 P at 1.50 Å, 1 V at 2.01 Å, 1 Li at 2.16 Å
O ×2 at 0.0714 0.0808 0.9328; neighbours 1 P at 1.51 Å, 1 V at 2.06 Å, 1 Li at 2.26 Å
O ×2 at 0.4109 0.9761 0.6074; neighbours 1 P at 1.50 Å, 1 V at 1.97 Å
O ×2 at 0.6443 0.7714 0.4851; neighbours 1 P at 1.52 Å, 1 V at 2.06 Å, 1 Li at 2.08 Å
O ×2 at 0.5502 0.5703 0.6194; neighbours 1 P at 1.49 Å, 1 V at 1.99 Å
O ×2 at 0.3236 0.2410 0.5104; neighbours 1 P at 1.52 Å, 1 V at 1.94 Å
Volume 305.0 Å³ per formula unit, formation energy -1408 kcal/mol


### Ba3V2H12C10O28
Space group C2/c (No. 15), 220 atoms in the conventional cell
Cell: a = 10.164 Å, b = 15.406 Å, c = 17.492 Å, β = 98.76 °
Ba ×4 at 0.0000 0.2185 0.2500; neighbours 12 O at 2.69–3.29 Å
Ba ×8 at 0.6789 0.5331 0.4508; neighbours 11 O at 2.68–3.44 Å
V ×8 at 0.1956 0.4006 0.3406; neighbours 6 O at 1.61–2.20 Å
H ×8 at 0.0322 0.8367 0.4609; neighbours 1 O at 0.97 Å
H ×8 at 0.1110 0.8460 0.5424; neighbours 1 O at 0.98 Å
H ×8 at 0.1954 0.2839 0.1160; neighbours 1 O at 0.97 Å
H ×8 at 0.7993 0.7126 0.1267; neighbours 1 O at 0.97 Å
H ×8 at 0.9830 0.6771 0.4107; neighbours 1 O at 0.97 Å
H ×8 at 0.9283 0.7443 0.3496; neighbours 1 O at 0.97 Å
C ×8 at 0.9346 0.4215 0.3790; neighbours 2 O at 1.23–1.28 Å, 1 C at 1.55 Å
C ×8 at 0.0054 0.5056 0.4110; neighbours 2 O at 1.24–1.26 Å, 1 C at 1.55 Å
C ×8 at 0.6196 0.5281 0.1728; neighbours 2 O at 1.23–1.28 Å, 1 C at 1.55 Å
C ×8 at 0.7353 0.5451 0.2394; neighbours 2 O at 1.23–1.27 Å, 1 C at 1.55 Å
C ×8 at 0.2186 0.2637 0.4587; neighbours 2 O at 1.23–1.28 Å, 1 C at 1.55 Å
O ×8 at 0.0033 0.3724 0.3413; neighbours 1 C at 1.28 Å, 1 V at 2.00 Å, 1 Ba at 2.86 Å
O ×8 at 0.8221 0.4045 0.3930; neighbours 1 C at 1.23 Å, 1 Ba at 2.74 Å
O ×8 at 0.1299 0.5052 0.4116; neighbours 1 C at 1.26 Å, 1 V at 2.20 Å, 1 Ba at 2.91 Å
O ×8 at 0.9384 0.5643 0.4345; neighbours 1 C at 1.24 Å, 1 Ba at 2.74 Å
O ×8 at 0.0206 0.0748 0.1649; neighbours 1 C at 1.23 Å, 2 Ba at 2.69–2.71 Å
O ×8 at 0.6331 0.4629 0.1293; neighbours 1 C at 1.28 Å, 1 V at 1.99 Å, 2 Ba at 3.23–3.44 Å
O ×8 at 0.7235 0.6030 0.2862; neighbours 1 C at 1.23 Å, 2 Ba at 2.88–3.17 Å
O ×8 at 0.8335 0.4937 0.2399; neighbours 1 C at 1.27 Å, 1 V at 2.00 Å
O ×8 at 0.2370 0.3438 0.4445; neighbours 1 C at 1.28 Å, 1 V at 2.00 Å, 1 Ba at 2.68 Å
O ×8 at 0.1589 0.2101 0.4144; neighbours 1 C at 1.23 Å, 2 Ba at 2.80–3.08 Å
O ×8 at 0.2303 0.3198 0.2890; neighbours 1 V at 1.61 Å, 1 Ba at 2.81 Å
O ×8 at 0.0617 0.8801 0.5003; neighbours 2 H at 0.97 Å, 2 Ba at 2.84–3.02 Å
O ×8 at 0.2039 0.2211 0.1208; neighbours 2 H at 0.97 Å, 1 Ba at 3.29 Å
O ×8 at 0.9988 0.7354 0.3924; neighbours 2 H at 0.97 Å
Volume 676.8 Å³ per formula unit, formation energy -2089 kcal/mol

### Li2Mn2TiO5
Space group C2 (No. 5), 40 atoms in the conventional cell
Cell: a = 5.312 Å, b = 14.762 Å, c = 5.332 Å, β = 113.09 °
Li ×2 at 0.5000 0.6022 0.5000; neighbours 6 O at 2.08–2.22 Å
Li ×2 at 0.0000 0.5025 0.5000; neighbours 4 O at 2.05 Å
Li ×2 at 0.0000 0.7954 0.0000; neighbours 6 O at 2.05–2.25 Å
Li ×2 at 0.5000 0.6990 0.0000; neighbours 4 O at 2.04–2.07 Å
Ti ×2 at 0.0000 0.6960 0.5000; neighbours 6 O at 1.93–2.04 Å
Ti ×2 at 0.5000 0.5008 0.0000; neighbours 6 O at 1.95–2.08 Å
Mn ×2 at 0.0000 0.9013 0.5000; neighbours 6 O at 2.10–2.24 Å
Mn ×2 at 0.5000 0.7996 0.5000; neighbours 6 O at 2.09–2.23 Å
Mn ×2 at 0.0000 0.6031 0.0000; neighbours 6 O at 2.08–2.22 Å
Mn ×2 at 0.5000 0.8938 0.0000; neighbours 6 O at 2.14–2.22 Å
O ×4 at 0.2497 0.6003 0.7498; neighbours 2 Ti at 2.04–2.08 Å, 3 Li at 2.06–2.22 Å, 1 Mn at 2.22 Å
O ×4 at 0.7579 0.9096 0.7614; neighbours 1 Ti at 1.95 Å, 2 Li at 2.05–2.20 Å, 3 Mn at 2.22–2.24 Å
O ×4 at 0.7825 0.7004 0.7170; neighbours 1 Ti at 1.93 Å, 2 Li at 2.05–2.08 Å, 2 Mn at 2.08–2.09 Å
O ×4 at 0.2451 0.7914 0.7388; neighbours 1 Ti at 2.00 Å, 2 Li at 2.04–2.25 Å, 3 Mn at 2.14–2.20 Å
O ×4 at 0.7196 0.5010 0.7806; neighbours 1 Ti at 1.95 Å, 3 Mn at 2.10–2.17 Å, 1 Li at 2.11 Å
Volume 96.1 Å³ per formula unit, formation energy -579 kcal/mol

### MgMn3SnO8
Space group P1 (No. 1), 13 atoms in the conventional cell
Cell: a = 5.901 Å, b = 5.930 Å, c = 5.972 Å, α = 91.97 °, β = 117.84 °, γ = 119.43 °
Mg ×1 at 0.2659 0.1383 0.3802; neighbours 4 O at 1.97–2.03 Å
Mn ×1 at 0.4913 0.4960 0.9961; neighbours 6 O at 1.88–2.23 Å
Mn ×1 at 0.0040 0.5002 0.9942; neighbours 6 O at 1.84–2.04 Å
Mn ×1 at 0.5044 0.9953 0.0057; neighbours 6 O at 1.89–2.22 Å
Sn ×1 at 0.0084 0.5106 0.5048; neighbours 6 O at 2.02–2.08 Å
O ×1 at 0.4337 0.6851 0.2013; neighbours 3 Mn at 1.85–2.18 Å
O ×1 at 0.9838 0.2806 0.7508; neighbours 2 Mn at 1.84–2.18 Å, 1 Sn at 2.04 Å
O ×1 at 0.4821 0.7383 0.7852; neighbours 2 Mn at 1.89–1.95 Å, 1 Sn at 2.05 Å
O ×1 at 0.0506 0.7500 0.8043; neighbours 2 Mn at 1.89–1.94 Å, 1 Sn at 2.08 Å
O ×1 at 0.9684 0.2532 0.2225; neighbours 2 Mn at 1.99–2.04 Å, 1 Mg at 2.03 Å, 1 Sn at 2.08 Å
O ×1 at 0.5266 0.2646 0.2317; neighbours 2 Mn at 1.97–2.01 Å, 1 Mg at 1.97 Å, 1 Sn at 2.07 Å
O ×1 at 0.0108 0.7305 0.2541; neighbours 1 Mg at 1.98 Å, 2 Mn at 2.00–2.23 Å, 1 Sn at 2.02 Å
O ×1 at 0.5410 0.2926 0.7857; neighbours 3 Mn at 1.93–2.22 Å, 1 Mg at 2.01 Å
Volume 151.2 Å³ per formula unit, formation energy -616 kcal/mol

### Pd15AlB7
Space group Ia-3d (No. 230), 368 atoms in the conventional cell
Cell: a = 16.385 Å
Al ×16 at 0.7500 0.2500 0.7500; neighbours 12 Pd at 2.72–2.74 Å
B ×16 at 0.6250 0.3750 0.8750; neighbours 9 Pd at 2.21–2.75 Å
B ×48 at 0.5000 0.2500 0.0140; neighbours 6 Pd at 2.08–2.24 Å
B ×48 at 0.6184 0.3684 0.3750; neighbours 6 Pd at 2.13–2.28 Å
Pd ×48 at 0.7437 0.4937 0.8750; neighbours 3 B at 2.08–2.75 Å, 12 Pd at 2.77–3.24 Å
Pd ×96 at 0.6736 0.3972 0.7510; neighbours 3 B at 2.13–2.24 Å, 11 Pd at 2.70–3.37 Å, 1 Al at 2.72 Å
Pd ×96 at 0.9116 0.9948 0.3581; neighbours 3 B at 2.15–2.28 Å, 10 Pd at 2.70–3.24 Å, 1 Al at 2.74 Å
Volume 274.9 Å³ per formula unit, formation energy -162 kcal/mol

### CaLaCrSnO6
Space group F-43m (No. 216), 40 atoms in the conventional cell
Cell: a = 7.854 Å
Ca ×4 at 0.7500 0.2500 0.7500; neighbours 12 O at 2.78 Å
La ×4 at 0.7500 0.2500 0.2500; neighbours 12 O at 2.78 Å
Cr ×4 at 0.5000 0.0000 0.5000; neighbours 6 O at 1.93 Å
Sn ×4 at 0.5000 0.0000 0.0000; neighbours 6 O at 1.99 Å
O ×24 at 0.7462 0.5000 0.0000; neighbours 1 Cr at 1.93 Å, 1 Sn at 1.99 Å, 2 Ca at 2.78 Å, 2 La at 2.78 Å
Volume 121.1 Å³ per formula unit, formation energy -637 kcal/mol
Same arrangement of atoms: SrCaDySbO6, BaInHfNbO6, SrNiPrEuO6, NaPrDySbO6

### RbFeSe2
Space group C2/c (No. 15), 16 atoms in the conventional cell
Cell: a = 7.389 Å, b = 11.930 Å, c = 5.685 Å, β = 112.82 °
Rb ×4 at 0.0000 0.1408 0.7500; neighbours 8 Se at 3.50–3.64 Å
Fe ×4 at 0.0000 0.5031 0.7500; neighbours 4 Se at 2.36 Å
Se ×8 at 0.8021 0.3887 0.8955; neighbours 2 Fe at 2.36 Å, 4 Rb at 3.50–3.64 Å
Volume 115.5 Å³ per formula unit, formation energy -79 kcal/mol